# Mixtures of solids and their lowest-energy products at 0 K (computed, machine-learned potential)

3 CuTe + Dy2Te3 → DyTe3 + DyCu3Te3
Formation energies (eV): CuTe -0.26; Dy2Te3 -8.27; DyTe3 -4.38; DyCu3Te3 -4.89.
ΔE = 1×(-4.38) + 1×(-4.89) − 3×(-0.26) − 1×(-8.27) = -0.22 ± 0.3 eV

CrTe3 + 2 Y → Cr + Y2Te3
Formation energies (eV): CrTe3 -0.92; Y 0.00; Cr 0.00; Y2Te3 -8.41.
ΔE = 1×(0.00) + 1×(-8.41) − 1×(-0.92) − 2×(0.00) = -7.49 ± 0.2 eV

* * *

# MnCu2GTe4 in I-42m (No. 121): G = Si, Ge and Sn (±0.7 kcal/mol per atom)

compound	a (Å)	c (Å)	volume per formula unit (Å³)	G–Te distance (Å)	formation energy (kcal/mol)
MnCu2SiTe4	6.066	11.736	215.9	2.52	−52
MnCu2GeTe4	6.094	11.864	220.3	2.60	−49
MnCu2SnTe4	6.158	12.212	231.5	2.76	−57

* * *

# Crystal structures of MgCu3Te2O10 (±10 kJ/mol)

A) P1, 193.6 Å³ per formula unit, relative energy 0.0 kJ/mol; a = 5.138 Å, b = 5.445 Å, c = 7.825 Å, α = 107.1 °, β = 100.3 °, γ = 105.5 °
   Mg: 4 O at 1.96–2.08 Å
   Cu: 4 to 6 O at 1.90–2.40 Å
   Te: 6 O at 1.88–2.05 Å
   O: 1 to 2 Te at 1.88–2.05 Å, 0 to 3 Cu at 1.90–2.40 Å, 0 to 1 Mg at 1.96–2.08 Å
B) P-1, 196.0 Å³ per formula unit, relative energy 41.0 kJ/mol; a = 5.258 Å, b = 5.497 Å, c = 7.563 Å, α = 104.8 °, β = 107.1 °, γ = 98.5 °
   Mg: 6 O at 2.01–2.25 Å
   Cu: 5 to 6 O at 1.95–2.39 Å
   Te: 6 O at 1.87–2.04 Å
   O: 1 to 2 Te at 1.87–2.04 Å, 0 to 3 Cu at 1.95–2.39 Å, 0 to 1 Mg at 2.01–2.25 Å

* * *

# Crystal structures of Na4CuTe2O29 (±20 kJ/mol)

1) P1, 572.0 Å³ per formula unit, relative energy 357.4 kJ/mol
   Na: 8 to 9 O at 2.31–3.02 Å
   Cu: 6 O at 1.91–2.44 Å
   Te: 5 O at 2.02–2.16 Å
   O: 1 to 2 O at 1.21–1.48 Å, 0 to 1 Cu at 1.91–2.44 Å, 0 to 1 Te at 2.02–2.16 Å, 0 to 4 Na at 2.31–3.02 Å
2) P1, 616.7 Å³ per formula unit, relative energy 0.0 kJ/mol
   Na: 7 to 8 O at 2.25–3.02 Å
   Cu: 5 O at 1.83–2.40 Å
   Te: 3 O at 1.79–2.23 Å
   O: 0 to 2 O at 1.20–1.50 Å, 0 to 1 Cu at 1.83–2.40 Å, 0 to 3 Na at 2.25–3.02 Å, 0 to 1 Te at 1.79–2.23 Å

* * *

# MCu3Te3 in R-3 (No. 148): M = Sm, Tb, Dy, Ho, Er and Tm (±0.03 eV/atom)

compound  a (Å)  c (Å)   volume per formula unit (Å³)  M–Te distance (Å)  formation energy from the elements (eV/atom)
SmCu3Te3  7.429  20.972  167.0                         3.08               -0.705
TbCu3Te3  7.390  20.829  164.2                         3.05               -0.693
DyCu3Te3  7.388  20.802  163.9                         3.03               -0.698
HoCu3Te3  7.380  20.754  163.1                         3.02               -0.694
ErCu3Te3  7.368  20.736  162.5                         3.01               -0.691
TmCu3Te3  7.356  20.736  161.9                         3.00               -0.678

* * *

# Crystal structures of MgCuTeO4 (±1.1 kcal/mol)

A) P1, 98.7 Å³ per formula unit, energy above the lowest 9.1 kcal/mol
   Mg: 6 O at 1.96–2.30 Å
   Cu: 4 O at 1.93–2.07 Å
   Te: 3 O at 1.92–1.95 Å
   O: 1 Te at 1.92 Å, 2 Mg at 2.09–2.17 Å
   O: 2 Cu at 1.93 Å, 1 Mg at 1.96 Å
   O: 1 Te at 1.93 Å, 2 Mg at 2.16–2.21 Å
   O: 1 Te at 1.95 Å, 2 Cu at 2.04–2.07 Å, 1 Mg at 2.30 Å
B) P1, 96.0 Å³ per formula unit, energy above the lowest 0.0 kcal/mol
   Mg: 5 O at 2.02–2.11 Å
   Cu: 4 O at 2.01–2.02 Å
   Te: 4 O at 1.88–2.22 Å
   O: 1 Te at 1.94 Å, 2 Mg at 2.03–2.05 Å
   O: 2 Cu at 2.01 Å, 1 Mg at 2.04 Å, 1 Te at 2.22 Å
   O: 1 Te at 1.88 Å, 1 Mg at 2.02 Å
   O: 2 Cu at 2.02 Å, 1 Te at 2.04 Å, 1 Mg at 2.11 Å
C) P1, 95.7 Å³ per formula unit, energy above the lowest 0.0 kcal/mol
   Mg: 5 O at 2.01–2.11 Å
   Cu: 4 O at 2.00–2.03 Å
   Te: 4 O at 1.87–2.22 Å
   O: 1 Te at 1.87 Å, 1 Mg at 2.01 Å
   O: 2 Cu at 2.01 Å, 1 Te at 2.04 Å, 1 Mg at 2.11 Å
   O: 1 Te at 1.94 Å, 2 Mg at 2.02–2.05 Å
   O: 2 Cu at 2.00–2.03 Å, 1 Mg at 2.04 Å, 1 Te at 2.22 Å

* * *

# CuTe2J in P2_1/c (No. 14): J = Cl, Br and I (±3 kJ/mol per atom)

- CuTe2Cl: a 8.108 Å, b 4.967 Å, c 11.953 Å, β 117.4 °, volume per formula unit 106.8 Å³, J–Cu distance 2.33 Å, formation energy from the elements -150 kJ/mol
- CuTe2Br: a 8.278 Å, b 5.009 Å, c 12.186 Å, β 116.7 °, volume per formula unit 112.9 Å³, J–Cu distance 2.45 Å, formation energy from the elements -112 kJ/mol
- CuTe2I: a 8.574 Å, b 5.011 Å, c 12.816 Å, β 116.5 °, volume per formula unit 123.2 Å³, J–Cu distance 2.60 Å, formation energy from the elements -73 kJ/mol

* * *

# Crystal structures of NaCu3Te2 (±0.9 kcal/mol)

A) P-1, 123.2 Å³ per formula unit, energy above the lowest 0.0 kcal/mol; a = 4.150 Å, b = 4.298 Å, c = 8.035 Å, α = 78.4 °, β = 76.7 °, γ = 62.7 °
   Na (0.000, 0.000, 0.500): 2 Cu at 3.06 Å, 6 Te at 3.20 Å
   Cu (0.868, 0.902, 0.894): 5 Cu at 2.52–2.96 Å, 4 Te at 2.65–2.71 Å, 1 Na at 3.06 Å
   Cu (0.500, 0.500, 0.000): 6 Cu at 2.52–2.70 Å, 6 Te at 2.83–3.37 Å
   Te (0.755, 0.708, 0.237): 7 Cu at 2.65–3.37 Å, 3 Na at 3.20 Å

B) R-3m, 122.2 Å³ per formula unit, energy above the lowest 0.5 kcal/mol; a = 4.248 Å, c = 23.454 Å
   Na (0.667, 0.333, 0.833): 2 Cu at 3.09 Å, 6 Te at 3.19 Å
   Cu (0.000, 0.000, 0.000): 6 Cu at 2.58 Å, 6 Te at 3.09 Å
   Cu (0.667, 0.333, 0.965): 6 Cu at 2.58–2.94 Å, 4 Te at 2.67–2.69 Å, 1 Na at 3.09 Å
   Te (0.333, 0.667, 0.920): 7 Cu at 2.67–3.09 Å, 3 Na at 3.19 Å